Relaxed crystal structure (calculated, ±0.05 eV/atom)

CeAl
Space group Pm-3m (No. 221), 2 atoms in the conventional cell
Cell: a = 3.722 Å
Ce ×1 at 0.5000 0.5000 0.5000; neighbours 8 Al at 3.22 Å, 6 Ce at 3.72 Å
Al ×1 at 0.0000 0.0000 0.0000; neighbours 8 Ce at 3.22 Å
Volume 51.6 Å³ per formula unit, formation energy -0.398 eV/atom